# Crystal structure (computed, ±0.7 kcal/mol per atom)

Na5LiFe2C2P2O14
Space group P-1 (No. 2), 52 atoms in the conventional cell
Cell: a = 6.515 Å, b = 8.815 Å, c = 10.201 Å, α = 90.75 °, β = 90.22 °, γ = 92.21 °
Na ×2 at 0.2408 0.9196 0.8805; neighbours 6 O at 2.26–2.67 Å
Na ×2 at 0.2418 0.9165 0.3811; neighbours 6 O at 2.32–2.69 Å
Na ×2 at 0.0039 0.7405 0.6232; neighbours 7 O at 2.27–2.91 Å
Na ×2 at 0.5017 0.7402 0.6216; neighbours 7 O at 2.24–2.89 Å
Na ×2 at 0.5094 0.7398 0.1271; neighbours 7 O at 2.33–2.66 Å
Li ×2 at 0.0395 0.7097 0.1103; neighbours 4 O at 2.05–2.16 Å
Fe ×2 at 0.7554 0.6528 0.8926; neighbours 6 O at 2.03–2.35 Å
Fe ×2 at 0.7592 0.6469 0.3882; neighbours 6 O at 2.04–2.29 Å
P ×2 at 0.2451 0.5822 0.8527; neighbours 4 O at 1.53–1.55 Å
P ×2 at 0.2525 0.5861 0.3484; neighbours 4 O at 1.52–1.55 Å
C ×2 at 0.7607 0.9510 0.8645; neighbours 3 O at 1.28 Å
C ×2 at 0.7560 0.9402 0.3635; neighbours 3 O at 1.28 Å
O ×2 at 0.2661 0.9164 0.6441; neighbours 1 C at 1.28 Å, 4 Na at 2.24–2.69 Å
O ×2 at 0.2375 0.9037 0.1413; neighbours 1 C at 1.28 Å, 1 Li at 2.12 Å, 3 Na at 2.33–2.67 Å
O ×2 at 0.7525 0.8833 0.9754; neighbours 1 C at 1.29 Å, 1 Fe at 2.19 Å, 2 Na at 2.26–2.53 Å
O ×2 at 0.7669 0.8770 0.4766; neighbours 1 C at 1.29 Å, 1 Fe at 2.21 Å, 3 Na at 2.32–2.56 Å
O ×2 at 0.7665 0.8682 0.7594; neighbours 1 C at 1.29 Å, 1 Fe at 2.35 Å, 3 Na at 2.39–2.45 Å
O ×2 at 0.7678 0.8575 0.2597; neighbours 1 C at 1.28 Å, 1 Fe at 2.29 Å, 2 Na at 2.36–2.45 Å
O ×2 at 0.0702 0.6832 0.9002; neighbours 1 P at 1.55 Å, 1 Fe at 2.06 Å, 1 Li at 2.16 Å, 2 Na at 2.33–2.91 Å
O ×2 at 0.4447 0.6688 0.8949; neighbours 1 P at 1.54 Å, 1 Fe at 2.03 Å, 3 Na at 2.47–2.89 Å
O ×2 at 0.0713 0.6776 0.3977; neighbours 1 P at 1.54 Å, 1 Fe at 2.04 Å, 2 Na at 2.35–2.41 Å
O ×2 at 0.4475 0.6848 0.3797; neighbours 1 P at 1.54 Å, 1 Fe at 2.07 Å, 3 Na at 2.49–2.66 Å
O ×2 at 0.2396 0.5673 0.7023; neighbours 1 P at 1.54 Å, 1 Fe at 2.09 Å, 2 Na at 2.35–2.40 Å
O ×2 at 0.7413 0.5679 0.5858; neighbours 1 P at 1.52 Å, 1 Fe at 2.14 Å, 2 Na at 2.25–2.27 Å
O ×2 at 0.2342 0.5645 0.1977; neighbours 1 P at 1.55 Å, 1 Li at 2.05 Å, 1 Fe at 2.12 Å, 1 Na at 2.44 Å
O ×2 at 0.7755 0.5762 0.0880; neighbours 1 P at 1.53 Å, 1 Li at 2.06 Å, 1 Fe at 2.12 Å, 1 Na at 2.33 Å
Volume 292.7 Å³ per formula unit, formation energy -1307 kcal/mol